# Lowest-energy products of mixtures of solids, 0 K (calculated)

2 PbO2 + 3 CoO -> Co3O4 + Pb2O3
Formation energies (kJ/mol): PbO2 -272; CoO -232; Co3O4 -927; Pb2O3 -501.
ΔE = 1×(-927) + 1×(-501) − 2×(-272) − 3×(-232) = -188 ± 19 kJ/mol

CaSe + Ir: no products of lower energy found

AgBr + TmBr3: no products of lower energy found

5 La2Se3 + 4 PbSe2 -> La10Se19 + 4 PbSe
Formation energies (kJ/mol): La2Se3 -1111.0; PbSe2 -93.5; La10Se19 -5777.5; PbSe -97.9.
ΔE = 1×(-5777.5) + 4×(-97.9) − 5×(-1111.0) − 4×(-93.5) ≈ -240 ± 110 kJ/mol

ScF3 + SnF4: no products of lower energy found

3 PdF4 + 4 Tl -> 3 Pd + 4 TlF3
Formation energies (kJ/mol): PdF4 -547.15; Tl 0.00; Pd 0.00; TlF3 -734.25.
ΔE = 3×(0.00) + 4×(-734.25) − 3×(-547.15) − 4×(0.00) ≈ -1296 ± 40 kJ/mol

ScN + YN: no products of lower energy found

PCl5 + TbCl3: no products of lower energy found

LaI3 + HoI3: no products of lower energy found

Dy2O3 + Pb: no products of lower energy found

* * *

# Pb2E2O7, E = Tb, Ho, Er and Lu, space group Fd-3m (No. 227) (±0.03 eV/atom)

- Pb2Tb2O7: a 10.635 Å, volume per formula unit 150.4 Å³, E–O distance 2.30 Å, energy of formation -2.345 eV/atom
- Pb2Ho2O7: a 10.580 Å, volume per formula unit 148.1 Å³, E–O distance 2.29 Å, energy of formation -2.352 eV/atom
- Pb2Er2O7: a 10.558 Å, volume per formula unit 147.1 Å³, E–O distance 2.29 Å, energy of formation -2.355 eV/atom
- Pb2Lu2O7: a 10.495 Å, volume per formula unit 144.5 Å³, E–O distance 2.27 Å, energy of formation -2.322 eV/atom

* * *

# Lowest-energy products of mixtures of solids, 0 K

PbO + Mg -> Pb + MgO   −386 ± 6 kJ/mol
ZrCl4 + HCl: no products of lower energy found
WBr6 + PrBr3: no products of lower energy found

* * *

PbO + Cs2O = Cs2PbO2   -1.20 ± 0.08 eV
2 PdS + 3 Zn = Pd2Zn + 2 ZnS   -3.97 ± 0.2 eV
P3N5 + CrN: no products of lower energy found
LuN + Sm: no products of lower energy found
LuCl3 + AcCl3: no products of lower energy found
PuO2 + 2 Be = Pu + 2 BeO   -1.84 ± 0.1 eV
Lu2Se3 + Ru: no products of lower energy found
PaCl5 + CCl3: no products of lower energy found

* * *

PbO + Cd = Pb + CdO   -0.41 ± 0.06 eV
6 TiSe2 + 8 Gd = Gd3Se4 + 5 GdSe + 3 Ti2Se   -21.97 ± 1 eV
EuF2 + Au: no products of lower energy found
GeSe2 + 2 FeSe = Ge + 2 FeSe2   -0.41 ± 0.3 eV
CrN + Dy = Cr + DyN   -2.53 ± 0.3 eV
TaI5 + BaI2: no products of lower energy found
GaCl3 + NbCl5: no products of lower energy found
MoS2 + PdS: no products of lower energy found

* * *

PbO2 + 2 Cd = Pb + 2 CdO
Formation energies (eV): PbO2 -2.81; Cd 0.00; Pb 0.00; CdO -2.66.
ΔE = 1×(0.00) + 2×(-2.66) − 1×(-2.81) − 2×(0.00) = -2.51 ± 0.1 eV

4 SnO2 + 2 Rb2O = Rb2Sn3O7 + Rb2SnO3
Formation energies (eV): SnO2 -5.995; Rb2O -3.358; Rb2Sn3O7 -23.604; Rb2SnO3 -11.154.
ΔE = 1×(-23.604) + 1×(-11.154) − 4×(-5.995) − 2×(-3.358) ≈ -4.06 ± 0.3 eV

Er2O3 + Mg: no products of lower energy found

* * *

PbO2 + 2 Ba → Pb + 2 BaO
Formation energies (eV): PbO2 -2.815; Ba 0.000; Pb 0.000; BaO -5.729.
ΔE = 1×(0.000) + 2×(-5.729) − 1×(-2.815) − 2×(0.000) ≈ -8.64 ± 0.1 eV

TiSe2 + Yb2Se3: no products of lower energy found

CuS + Zn → Cu + ZnS
Formation energies (eV): CuS -0.56; Zn 0.00; Cu 0.00; ZnS -2.09.
ΔE = 1×(0.00) + 1×(-2.09) − 1×(-0.56) − 1×(0.00) = -1.53 ± 0.1 eV

CuSe + Zn → Cu + ZnSe
Formation energies (eV): CuSe -0.433; Zn 0.000; Cu 0.000; ZnSe -1.846.
ΔE = 1×(0.000) + 1×(-1.846) − 1×(-0.433) − 1×(0.000) ≈ -1.41 ± 0.12 eV

* * *

# Crystal structures (±5 kJ/mol per atom)

### Pb3O
Space group Amm2 (No. 38), 8 atoms in the conventional cell
Cell: a = 3.807 Å, b = 7.312 Å, c = 7.556 Å
Pb ×4 at 0.0000 0.2340 0.7734; neighbours 1 O at 2.17 Å, 4 Pb at 3.22–3.29 Å
Pb ×2 at 0.5000 0.5000 0.0008; neighbours 8 Pb at 3.22–3.29 Å
O ×2 at 0.0000 0.5000 0.4510; neighbours 2 Pb at 2.17 Å
Volume 105.2 Å³ per formula unit, formation energy -84 kJ/mol

---

### NaBi2O4
Space group Pmc2_1 (No. 26), 28 atoms in the conventional cell
Cell: a = 3.402 Å, b = 12.337 Å, c = 9.832 Å
Na ×2 at 0.0000 0.5986 0.7585; neighbours 7 O at 2.45–2.68 Å
Na ×2 at 0.5000 0.0855 0.7287; neighbours 6 O at 2.42–2.74 Å
Bi ×2 at 0.0000 0.3592 0.5984; neighbours 7 O at 2.21–2.78 Å
Bi ×2 at 0.0000 0.8750 0.5610; neighbours 6 O at 2.10–2.71 Å
Bi ×2 at 0.5000 0.3734 0.9392; neighbours 6 O at 2.02–2.20 Å
Bi ×2 at 0.5000 0.8575 0.9070; neighbours 6 O at 2.19–2.53 Å
O ×2 at 0.5000 0.9765 0.4856; neighbours 3 Bi at 2.19–2.24 Å, 2 Na at 2.64–2.74 Å
O ×2 at 0.0000 0.1617 0.5544; neighbours 3 Bi at 2.25–2.47 Å, 2 Na at 2.59 Å
O ×2 at 0.5000 0.7188 0.6131; neighbours 3 Bi at 2.05–2.62 Å, 2 Na at 2.67 Å
O ×2 at 0.5000 0.4556 0.7619; neighbours 3 Bi at 2.02–2.63 Å, 2 Na at 2.45 Å
O ×2 at 0.0000 0.9475 0.7539; neighbours 3 Bi at 2.10–2.53 Å, 2 Na at 2.42 Å
O ×2 at 0.0000 0.2778 0.8624; neighbours 4 Bi at 2.20–2.78 Å
O ×2 at 0.5000 0.6565 0.9562; neighbours 3 Bi at 2.21–2.53 Å, 2 Na at 2.68 Å
O ×2 at 0.0000 0.4647 0.0197; neighbours 3 Bi at 2.19–2.31 Å, 1 Na at 2.47 Å
Volume 103.2 Å³ per formula unit, formation energy -819 kJ/mol

---

### Sr3BiP
Space group Pm-3m (No. 221), 5 atoms in the conventional cell
Cell: a = 5.720 Å
Sr ×3 at 0.0000 0.5000 0.5000; neighbours 2 P at 2.86 Å, 8 Sr at 4.04 Å, 4 Bi at 4.04 Å
Bi ×1 at 0.0000 0.0000 0.0000; neighbours 12 Sr at 4.04 Å
P ×1 at 0.5000 0.5000 0.5000; neighbours 6 Sr at 2.86 Å
Volume 187.1 Å³ per formula unit, formation energy -505 kJ/mol
Same arrangement of atoms: Yb3SnO, Lu3AlC, Fe3AlC, Gd3InN

* * *

# Reaction energies between solids at 0 K

2 PbO + CrO3 = Pb2CrO5   -1.52 ± 0.13 eV
SnF4 + CaF2 = CaSnF6   -0.78 ± 0.06 eV

* * *

# Lowest-energy products of mixtures of solids, 0 K

2 PbO + Ti → 2 Pb + TiO2   -123 ± 2 kcal/mol
Pr2S3 + Rb → PrS + RbPrS2   -25 ± 5 kcal/mol
4 CrBr3 + 3 Hf → 4 Cr + 3 HfBr4   -137 ± 9 kcal/mol